## Relaxed crystal structures (calculated, from a machine-learned potential, ±5 kJ/mol per atom)

### K3ErSi2O7
Space group P6_3/mcm (No. 193), 78 atoms in the conventional cell
Cell: a = 9.791 Å, c = 14.268 Å
K ×2 at 0.0000 0.0000 0.0000
K ×12 at 0.0000 0.6684 0.5908
K ×4 at 0.6667 0.3333 0.2500
Er ×2 at 0.0000 0.0000 0.2500
Er ×4 at 0.6667 0.3333 0.5000
Si ×12 at 0.6582 0.0000 0.3572
O ×6 at 0.0000 0.5913 0.2500
O ×12 at 0.8232 0.0000 0.3523
O ×24 at 0.8439 0.5223 0.4084
Volume 197.4 Å³ per formula unit, formation energy −3837 kJ/mol
Same arrangement of atoms: K3TmSi2O7, K3GdSi2O7, K3SmSi2O7, K3TbSi2O7

### Nd4Bi3
Space group I-43d (No. 220), 28 atoms in the conventional cell
Cell: a = 9.491 Å
Nd ×16 at 0.0727 0.0727 0.0727
Bi ×12 at 0.0000 0.2500 0.3750
Volume 213.7 Å³ per formula unit, formation energy −734 kJ/mol
Same arrangement of atoms: Dy4Sb3, Er4Sb3, Ba4Bi3, La4Rh3

### Sr2CaFe2Bi2O9
Space group P2/c (No. 13), 32 atoms in the conventional cell
Cell: a = 16.324 Å, b = 5.445 Å, c = 5.363 Å, β = 97.70 °
Sr ×4 at 0.2300 0.2360 0.8430
Ca ×2 at 0.0000 0.7717 0.2500
Fe ×4 at 0.1131 0.2656 0.2961
Bi ×4 at 0.4041 0.2691 0.4463
O ×4 at 0.1135 0.9993 0.0471
O ×4 at 0.2827 0.2086 0.3620
O ×4 at 0.1449 0.4995 0.0586
O ×2 at 0.0000 0.3321 0.2500
O ×4 at 0.3960 0.6438 0.3330
Volume 236.2 Å³ per formula unit, formation energy −3286 kJ/mol

### Mg5Si6
Space group C2/m (No. 12), 44 atoms in the conventional cell
Cell: a = 28.588 Å, b = 4.074 Å, c = 6.924 Å, β = 93.91 °
Mg ×4 at 0.1297 0.5000 0.1534
Mg ×4 at 0.2965 0.5000 0.0083
Mg ×4 at 0.4566 0.5000 0.7047
Mg ×4 at 0.3343 0.5000 0.5220
Mg ×4 at 0.4147 0.5000 0.1862
Si ×4 at 0.1537 0.5000 0.7842
Si ×4 at 0.0993 0.5000 0.5067
Si ×4 at 0.2233 0.5000 0.2942
Si ×4 at 0.0404 0.5000 0.9969
Si ×4 at 0.0263 0.5000 0.6448
Si ×4 at 0.2289 0.5000 0.6582
Volume 201.1 Å³ per formula unit, formation energy 71 kJ/mol